Relaxed crystal structure (calculated, machine-learned potential, ±0.07 eV per atom)

Th5Pb3
Space group P6_3/mcm (No. 193), 16 atoms in the conventional cell
Cell: a = 9.435 Å, c = 6.449 Å
Th ×4 at 0.6667 0.3333 0.5000; neighbours 8 Th at 3.22–3.95 Å, 6 Pb at 3.33 Å
Th ×6 at 0.7504 0.7504 0.2500; neighbours 5 Pb at 3.23–3.48 Å, 10 Th at 3.95–4.08 Å
Pb ×6 at 0.3896 0.3896 0.2500; neighbours 9 Th at 3.23–3.48 Å
Volume 248.6 Å³ per formula unit, formation energy -4.03 eV per formula unit